## Relaxed crystal structures (calculated, ±0.05 eV/atom)

### MgO
Space group P1 (No. 1), 80 atoms in the conventional cell
Cell: a = 8.839 Å, b = 9.998 Å, c = 10.423 Å, α = 99.20 °, β = 91.18 °, γ = 91.16 °
Mg: neighbours 4 to 6 O at 1.85–2.58 Å
O: neighbours 4 to 5 Mg at 1.85–2.58 Å
Volume 22.7 Å³ per formula unit, formation energy -2.781 eV/atom

---

### H4SO5
Space group P2_1/c (No. 14), 40 atoms in the conventional cell
Cell: a = 6.703 Å, b = 7.231 Å, c = 7.808 Å, β = 91.48 °
H ×4 at 0.4011 0.8196 0.7435
H ×4 at 0.9196 0.6501 0.9024
H ×4 at 0.7917 0.8067 0.8053
H ×4 at 0.7898 0.5916 0.7291
S ×4 at 0.2370 0.6560 0.5724
O ×4 at 0.2930 0.9256 0.9102
O ×4 at 0.1906 0.5181 0.7008
O ×4 at 0.4307 0.7575 0.6342
O ×4 at 0.0811 0.7939 0.5573
O ×4 at 0.7954 0.6701 0.8326
Volume 94.6 Å³ per formula unit, formation energy -1.252 eV/atom

---

### Mg14YMo
Space group P-6m2 (No. 187), 16 atoms in the conventional cell
Cell: a = 6.400 Å, c = 10.084 Å
Y ×1 at 0.0000 0.0000 0.0000
Mg ×3 at 0.0136 0.5068 0.0000
Mg ×3 at 0.9940 0.4970 0.5000
Mg ×6 at 0.1612 0.8388 0.2662
Mg ×2 at 0.6667 0.3333 0.2367
Mo ×1 at 0.0000 0.0000 0.5000
Volume 357.7 Å³ per formula unit, formation energy 0.125 eV/atom
Same arrangement of atoms: RbMg14Ti, NaMg14Nb, Mg14VGa, BaMg14V

---

### Ba7Al13
Space group P-3m1 (No. 164), 20 atoms in the conventional cell
Cell: a = 6.004 Å, c = 17.094 Å
Ba ×2 at 0.6667 0.3333 0.3218
Ba ×2 at 0.6667 0.3333 0.1081
Ba ×2 at 0.0000 0.0000 0.6074
Ba ×1 at 0.0000 0.0000 0.0000
Al ×3 at 0.5000 0.5000 0.5000
Al ×6 at 0.8393 0.1607 0.7847
Al ×2 at 0.3333 0.6667 0.3482
Al ×2 at 0.3333 0.6667 0.0969
Volume 533.7 Å³ per formula unit, formation energy -0.301 eV/atom

---

## Relaxed crystal structures (±3 kJ/mol per atom)

### MgCr2O4
Space group Pnma (No. 62), 28 atoms in the conventional cell
Cell: a = 8.885 Å, b = 2.857 Å, c = 10.253 Å
Mg ×4; neighbours 7 O at 2.18–2.24 Å
Cr ×4; neighbours 6 O at 1.91–2.04 Å
Cr ×4; neighbours 6 O at 1.92–2.01 Å
O ×4; neighbours 3 Cr at 1.98–2.00 Å, 2 Mg at 2.22 Å
O ×4; neighbours 3 Cr at 1.91 Å, 1 Mg at 2.24 Å
O ×4; neighbours 3 Cr at 1.99–2.02 Å, 2 Mg at 2.18 Å
O ×4; neighbours 3 Cr at 2.01–2.04 Å, 2 Mg at 2.24 Å
Volume 65.1 Å³ per formula unit, formation energy −1707 kJ/mol

### Zr2N2O
Space group P1 (No. 1), 40 atoms in the conventional cell
Cell: a = 8.583 Å, b = 8.859 Å, c = 8.988 Å, α = 107.74 °, β = 108.12 °, γ = 110.86 °
Zr ×1; neighbours 3 N at 2.15–2.21 Å, 4 O at 2.18–2.90 Å
Zr ×1; neighbours 4 N at 2.03–2.23 Å, 3 O at 2.15–2.27 Å
Zr ×1; neighbours 3 O at 2.01–2.30 Å, 3 N at 2.15–2.25 Å
Zr ×1; neighbours 5 N at 2.04–2.27 Å, 1 O at 2.19 Å
Zr ×1; neighbours 5 N at 2.10–2.18 Å, 1 O at 2.14 Å
Zr ×1; neighbours 3 N at 2.06–2.11 Å, 3 O at 2.16–2.80 Å
Zr ×1; neighbours 3 N at 2.09–2.15 Å, 1 O at 2.18 Å
Zr ×1; neighbours 5 N at 2.06–2.37 Å
Zr ×1; neighbours 3 N at 2.04–2.26 Å, 3 O at 2.18–2.41 Å
Zr ×1; neighbours 5 N at 2.05–2.43 Å, 3 O at 2.27–3.01 Å
Zr ×1; neighbours 3 N at 2.00–2.22 Å, 1 O at 2.13 Å
Zr ×1; neighbours 3 N at 2.04–2.11 Å, 2 O at 2.11–2.21 Å
Zr ×1; neighbours 4 N at 2.08–2.18 Å, 1 O at 2.11 Å
Zr ×1; neighbours 5 N at 2.05–2.28 Å, 1 O at 2.25 Å
Zr ×1; neighbours 3 O at 2.06–2.20 Å, 3 N at 2.15–2.26 Å
Zr ×1; neighbours 5 N at 2.07–2.29 Å, 1 O at 2.11 Å
N ×1; neighbours 1 N at 1.44 Å, 4 Zr at 2.08–2.27 Å
N ×1; neighbours 4 Zr at 2.11–2.28 Å
N ×1; neighbours 4 Zr at 2.10–2.27 Å
N ×1; neighbours 4 Zr at 2.06–2.32 Å
N ×1; neighbours 4 Zr at 2.13–2.26 Å
N ×1; neighbours 4 Zr at 2.05–2.10 Å
N ×1; neighbours 1 N at 1.44 Å, 3 Zr at 2.03–2.20 Å
N ×1; neighbours 4 Zr at 2.15–2.19 Å
N ×1; neighbours 4 Zr at 2.06–2.43 Å
N ×1; neighbours 4 Zr at 2.04–2.40 Å
N ×1; neighbours 4 Zr at 2.15 Å
N ×1; neighbours 4 Zr at 2.10–2.22 Å
N ×1; neighbours 4 Zr at 2.09–2.29 Å
N ×1; neighbours 4 Zr at 2.00–2.21 Å
N ×1; neighbours 4 Zr at 2.11–2.37 Å
N ×1; neighbours 1 O at 1.55 Å, 3 Zr at 2.18–2.26 Å
O ×1; neighbours 4 Zr at 2.16–2.41 Å
O ×1; neighbours 4 Zr at 2.13–2.80 Å
O ×1; neighbours 4 Zr at 2.11–2.90 Å
O ×1; neighbours 4 Zr at 2.01–3.01 Å
O ×1; neighbours 4 Zr at 2.14–2.28 Å
O ×1; neighbours 1 N at 1.55 Å, 3 Zr at 2.15–2.18 Å
O ×1; neighbours 4 Zr at 2.06–2.30 Å
O ×1; neighbours 4 Zr at 2.19–2.27 Å
Volume 67.1 Å³ per formula unit, formation energy −938 kJ/mol

### PbEuO3
Space group Pm-3m (No. 221), 5 atoms in the conventional cell
Cell: a = 4.193 Å
Eu ×1; neighbours 12 O at 2.96 Å
Pb ×1; neighbours 6 O at 2.10 Å
O ×3; neighbours 2 Pb at 2.10 Å, 4 Eu at 2.96 Å
Volume 73.7 Å³ per formula unit, formation energy −892 kJ/mol
Same arrangement of atoms: NaTiF3, KCdF3, LiTmO3, PdYbH3

### LiIO
Space group P1 (No. 1), 3 atoms in the conventional cell
Cell: a = 3.726 Å, b = 4.400 Å, c = 4.716 Å, α = 105.44 °, β = 108.28 °, γ = 109.90 °
Li ×1; neighbours 2 O at 1.94–1.96 Å
I ×1; neighbours 1 O at 1.97 Å
O ×1; neighbours 2 Li at 1.94–1.96 Å, 1 I at 1.97 Å
Volume 62.7 Å³ per formula unit, formation energy −277 kJ/mol

### CrTi3V2P6O24
Space group R3 (No. 146), 108 atoms in the conventional cell
Cell: a = 8.533 Å, c = 20.503 Å
Ti ×3; neighbours 6 O at 1.86–2.02 Å
Ti ×3; neighbours 6 O at 1.97–2.06 Å, 1 V at 2.84 Å
Ti ×3; neighbours 6 O at 1.85–2.02 Å
V ×3; neighbours 6 O at 2.16 Å, 1 Ti at 2.84 Å
V ×3; neighbours 6 O at 2.17 Å
Cr ×3; neighbours 6 O at 1.93–2.00 Å
P ×9; neighbours 4 O at 1.50–1.55 Å
P ×9; neighbours 4 O at 1.50–1.55 Å
O ×9; neighbours 1 P at 1.54 Å, 1 Ti at 1.85 Å
O ×9; neighbours 1 P at 1.53 Å, 1 Ti at 2.06 Å, 1 V at 2.16 Å
O ×9; neighbours 1 P at 1.50 Å, 1 Cr at 1.93 Å
O ×9; neighbours 1 P at 1.55 Å, 1 Ti at 2.02 Å, 1 V at 2.17 Å
O ×9; neighbours 1 P at 1.50 Å, 1 Ti at 1.97 Å
O ×9; neighbours 1 P at 1.53 Å, 1 Cr at 2.00 Å, 1 V at 2.16 Å
O ×9; neighbours 1 P at 1.55 Å, 1 Ti at 2.02 Å, 1 V at 2.18 Å
O ×9; neighbours 1 P at 1.54 Å, 1 Ti at 1.86 Å
Volume 430.9 Å³ per formula unit, formation energy −9381 kJ/mol
Same arrangement of atoms: Mn2Ti3SnP6O24

### Ba2CaCu2Sm2Ti3O14
Space group P4/mmm (No. 123), 24 atoms in the conventional cell
Cell: a = 3.847 Å, c = 20.187 Å
Ba ×2; neighbours 12 O at 2.70–3.57 Å
Ca ×1; neighbours 8 O at 2.48 Å
Sm ×2; neighbours 12 O at 2.47–2.84 Å
Ti ×1; neighbours 6 O at 1.88–1.92 Å
Ti ×2; neighbours 6 O at 1.75–2.15 Å
Cu ×2; neighbours 4 O at 1.92 Å
O ×4; neighbours 2 Ti at 1.96 Å, 2 Sm at 2.47 Å, 2 Ba at 3.57 Å
O ×2; neighbours 1 Ti at 1.75 Å, 4 Ba at 2.85 Å
O ×2; neighbours 2 Ti at 1.88–2.15 Å, 4 Sm at 2.73 Å
O ×4; neighbours 2 Cu at 1.92 Å, 2 Ca at 2.48 Å, 2 Ba at 2.70 Å
O ×2; neighbours 2 Ti at 1.92 Å, 4 Sm at 2.84 Å
Volume 298.7 Å³ per formula unit, formation energy −6987 kJ/mol

### Ag2PdO2
Space group Immm (No. 71), 10 atoms in the conventional cell
Cell: a = 2.997 Å, b = 4.511 Å, c = 9.870 Å
Ag ×4; neighbours 4 O at 2.26–2.62 Å
Pd ×2; neighbours 4 O at 2.03 Å
O ×4; neighbours 2 Pd at 2.03 Å, 4 Ag at 2.26–2.62 Å
Volume 66.7 Å³ per formula unit, formation energy −148 kJ/mol

### InBiO3
Space group Pnma (No. 62), 20 atoms in the conventional cell
Cell: a = 6.016 Å, b = 8.063 Å, c = 5.550 Å
In ×4; neighbours 6 O at 2.16–2.20 Å
Bi ×4; neighbours 8 O at 2.16–2.89 Å
O ×4; neighbours 2 Bi at 2.16–2.64 Å, 2 In at 2.16 Å
O ×8; neighbours 2 In at 2.17–2.20 Å, 3 Bi at 2.22–2.89 Å
Volume 67.3 Å³ per formula unit, formation energy −734 kJ/mol